Crystal structure (calculated, machine-learned potential, ±0.03 eV per atom)

NaNdSi6O15
Space group Cmm2 (No. 35), 92 atoms in the conventional cell
Cell: a = 7.342 Å, b = 30.815 Å, c = 7.044 Å
Na ×4 at 0.5000 0.3779 0.9691; neighbours 6 O at 2.47–2.99 Å
Nd ×4 at 0.0000 0.3749 0.9799; neighbours 7 O at 2.12–3.05 Å
Si ×4 at 0.0000 0.4150 0.4860; neighbours 4 O at 1.57–1.68 Å
Si ×8 at 0.7122 0.4503 0.2303; neighbours 4 O at 1.60 Å
Si ×4 at 0.0000 0.3200 0.4237; neighbours 4 O at 1.59–1.68 Å
Si ×8 at 0.7122 0.2993 0.7336; neighbours 4 O at 1.60–1.63 Å
O ×4 at 0.0000 0.3702 0.3503; neighbours 2 Si at 1.63–1.68 Å, 1 Nd at 2.61 Å
O ×8 at 0.8208 0.4417 0.4268; neighbours 2 Si at 1.61 Å
O ×4 at 0.7398 0.5000 0.1654; neighbours 2 Si at 1.61 Å
O ×8 at 0.7770 0.4171 0.0685; neighbours 1 Si at 1.60 Å, 1 Nd at 2.18 Å, 1 Na at 2.47 Å
O ×4 at 0.5000 0.4410 0.2735; neighbours 2 Si at 1.61 Å, 1 Na at 2.90 Å
O ×8 at 0.7711 0.3329 0.8946; neighbours 1 Si at 1.60 Å, 1 Nd at 2.20 Å, 1 Na at 2.48 Å
O ×8 at 0.8177 0.3081 0.5330; neighbours 2 Si at 1.59–1.63 Å
O ×4 at 0.7500 0.2500 0.7973; neighbours 2 Si at 1.61 Å
O ×4 at 0.5000 0.3059 0.6839; neighbours 2 Si at 1.61 Å, 1 Na at 2.99 Å
O ×4 at 0.0000 0.3998 0.6993; neighbours 1 Si at 1.57 Å, 1 Nd at 2.12 Å
O ×4 at 0.0000 0.2924 0.2184; neighbours 1 Si at 1.68 Å, 1 Nd at 3.05 Å
Volume 398.4 Å³ per formula unit, formation energy -66.11 eV per formula unit